## Reactions of NiO with oxides of group 13 (calculated, machine-learned potential, ±0.12 eV)

element,reaction,energy per formula unit of product (eV)
B,B2O3 + NiO = NiB2O4,-0.33
Al,Al2O3 + NiO = NiAl2O4,-0.02
Ga,Ga2O3 + NiO = NiGa2O4,-0.38

## Reactions of NiO with oxides of the lanthanides (±11 kJ/mol)

La: reaction La2O3 + NiO = NiLa2O4; energy per formula unit of product -5 kJ/mol; change in volume -5.4 %. Pr: reaction Pr2O3 + NiO = NiPr2O4; energy per formula unit of product 17 kJ/mol; change in volume -12.1 %. Nd: reaction Nd2O3 + NiO = NiNd2O4; energy per formula unit of product 15 kJ/mol; change in volume -10.3 %.

## Reactions of NiO with oxides of group 14 (±8 kJ/mol)

| element | reaction | energy per formula unit of product (kJ/mol) | change in volume (%) |
| --- | --- | --- | --- |
| C | CO2 + NiO → NiCO3 | -67 | -25.8 |
| Sn | SnO2 + NiO → NiSnO3 | 16 | 2.2 |
| Pb | PbO2 + NiO → NiPbO3 | -20 | -0.1 |

## Reactions of NiO with oxides of the pnictogens (±3 kcal/mol)

element,reaction,reaction energy per formula unit formed (kcal/mol),change in volume (%)
P,P2O5 + NiO = NiP2O6,-46,4.7
As,As2O5 + NiO = NiAs2O6,-30,-15.4
Sb,Sb2O5 + NiO = NiSb2O6,-37,2.0

## Reactions of NiO with oxides of group 5

element,reaction,reaction energy per formula unit formed (kcal/mol)
V,V2O5 + NiO = NiV2O6,-12
Nb,Nb2O5 + NiO = NiNb2O6,-11
Ta,Ta2O5 + NiO = NiTa2O6,-9

## Reactions of NiO with oxides of group 6 (±10 kJ/mol)

| element | reaction | reaction energy per formula unit formed (kJ/mol) |
| --- | --- | --- |
| Cr | CrO3 + NiO = NiCrO4 | −77 |
| Mo | MoO3 + NiO = NiMoO4 | −43 |
| W | WO3 + NiO = NiWO4 | −46 |